# Crystal structures (computed, ±0.05 eV per atom)

### Sn6P7O24
Space group P2_1 (No. 4), 74 atoms in the conventional cell
Cell: a = 5.017 Å, b = 31.876 Å, c = 7.308 Å, β = 109.45 °
Sn ×2 at 0.0267 0.3206 0.9465
Sn ×2 at 0.2753 0.6214 0.6271
Sn ×2 at 0.8188 0.3869 0.5385
Sn ×2 at 0.9544 0.5308 0.8798
Sn ×2 at 0.8561 0.9726 0.7134
Sn ×2 at 0.0850 0.6785 0.2210
P ×2 at 0.3918 0.8887 0.9538
P ×2 at 0.6683 0.5376 0.3976
P ×2 at 0.2992 0.3215 0.4294
P ×2 at 0.4277 0.4638 0.7722
P ×2 at 0.3388 0.2379 0.6043
P ×2 at 0.5621 0.6127 0.1074
P ×2 at 0.8124 0.6851 0.7524
O ×2 at 0.3940 0.8276 0.5508
O ×2 at 0.6490 0.2294 0.6570
O ×2 at 0.7242 0.4734 0.7735
O ×2 at 0.7125 0.7865 0.4132
O ×2 at 0.3704 0.5298 0.3987
O ×2 at 0.4255 0.3498 0.0060
O ×2 at 0.1674 0.1280 0.9212
O ×2 at 0.3380 0.9078 0.7539
O ×2 at 0.1220 0.3040 0.2354
O ×2 at 0.4395 0.6457 0.2042
O ×2 at 0.4302 0.4232 0.8980
O ×2 at 0.8214 0.8603 0.5084
O ×2 at 0.3619 0.5954 0.9179
O ×2 at 0.7859 0.7227 0.2487
O ×2 at 0.3391 0.0748 0.7470
O ×2 at 0.7790 0.4999 0.3208
O ×2 at 0.9999 0.2018 0.0521
O ×2 at 0.0755 0.1465 0.3183
O ×2 at 0.1353 0.0533 0.4071
O ×2 at 0.8274 0.7220 0.6064
O ×2 at 0.4928 0.1786 0.2622
O ×2 at 0.7677 0.9510 0.4282
O ×2 at 0.1174 0.8808 0.9923
O ×2 at 0.6863 0.9996 0.1394
Volume 551.0 Å³ per formula unit, formation energy -79.51 eV per formula unit

### ScBr3O7
Space group P-1 (No. 2), 22 atoms in the conventional cell
Cell: a = 7.398 Å, b = 7.584 Å, c = 7.721 Å, α = 61.96 °, β = 83.45 °, γ = 77.43 °
Sc ×2 at 0.0859 0.8618 0.3726
Br ×2 at 0.3092 0.4896 0.6714
Br ×2 at 0.2264 0.8923 0.8925
Br ×2 at 0.6857 0.7900 0.6752
O ×2 at 0.3678 0.5203 0.8499
O ×2 at 0.1533 0.0440 0.4758
O ×2 at 0.8439 0.8554 0.2260
O ×2 at 0.0799 0.5784 0.6325
O ×2 at 0.0333 0.8301 0.8704
O ×2 at 0.3688 0.6847 0.4645
O ×2 at 0.2460 0.8350 0.1242
Volume 186.6 Å³ per formula unit, formation energy -7.61 eV per formula unit

### Li5Cu2Mn3P6O24
Space group P1 (No. 1), 40 atoms in the conventional cell
Cell: a = 8.001 Å, b = 8.104 Å, c = 8.569 Å, α = 96.69 °, β = 113.12 °, γ = 116.99 °
Li ×1 at 0.4956 0.7758 0.9058
Li ×1 at 0.4620 0.1920 0.1299
Li ×1 at 0.0007 0.6277 0.8271
Li ×1 at 0.1326 0.9133 0.3729
Li ×1 at 0.3202 0.8390 0.1980
Mn ×1 at 0.6958 0.1466 0.8146
Mn ×1 at 0.3053 0.3533 0.6517
Mn ×1 at 0.6680 0.6387 0.3213
Cu ×1 at 0.9961 0.0001 0.9972
Cu ×1 at 0.9965 0.4947 0.4871
P ×1 at 0.4432 0.7414 0.5295
P ×1 at 0.7893 0.0472 0.2595
P ×1 at 0.2028 0.4049 0.9582
P ×1 at 0.5452 0.2755 0.4693
P ×1 at 0.7726 0.5804 0.0149
P ×1 at 0.2216 0.9561 0.7450
O ×1 at 0.2304 0.0806 0.6228
O ×1 at 0.5090 0.4029 0.5817
O ×1 at 0.8071 0.9825 0.0928
O ×1 at 0.5676 0.5732 0.9008
O ×1 at 0.5749 0.0274 0.1942
O ×1 at 0.9837 0.2599 0.3882
O ×1 at 0.0074 0.2439 0.9687
O ×1 at 0.1392 0.3264 0.7576
O ×1 at 0.6913 0.2253 0.6019
O ×1 at 0.3097 0.5972 0.6042
O ×1 at 0.3314 0.1080 0.3056
O ×1 at 0.7454 0.3816 0.9519
O ×1 at 0.2285 0.6052 0.9931
O ×1 at 0.6594 0.9101 0.7021
O ×1 at 0.6865 0.4098 0.3936
O ×1 at 0.3052 0.8068 0.4178
O ×1 at 0.8401 0.6361 0.2196
O ×1 at 0.9636 0.7453 0.0059
O ×1 at 0.0405 0.7345 0.6319
O ×1 at 0.4423 0.9769 0.8306
O ×1 at 0.3997 0.4114 0.0948
O ×1 at 0.1874 0.0199 0.8978
O ×1 at 0.4952 0.6376 0.4149
O ×1 at 0.8071 0.9109 0.3687
Volume 424.9 Å³ per formula unit, formation energy -92.16 eV per formula unit

### Li5NiHO4
Space group Pnma (No. 62), 88 atoms in the conventional cell
Cell: a = 8.675 Å, b = 8.879 Å, c = 10.366 Å
Li ×8 at 0.9793 0.0835 0.7019
Li ×8 at 0.0725 0.5674 0.9279
Li ×4 at 0.0756 0.2500 0.9280
Li ×4 at 0.1167 0.7500 0.4782
Li ×8 at 0.1088 0.0709 0.4888
Li ×8 at 0.2056 0.0884 0.1162
Ni ×4 at 0.0153 0.7500 0.7164
Ni ×4 at 0.2108 0.7500 0.1302
H ×8 at 0.2273 0.0726 0.8102
O ×4 at 0.0554 0.2500 0.1165
O ×8 at 0.0745 0.9157 0.6229
O ×8 at 0.0813 0.9145 0.1179
O ×4 at 0.0802 0.2500 0.6068
O ×8 at 0.2423 0.5725 0.3996
Volume 99.8 Å³ per formula unit, formation energy -19.15 eV per formula unit

* * *

# Rh2O3 with oxides of the lanthanides (±8 kJ/mol)

element,reaction,reaction energy per formula unit formed (kJ/mol)
La,La2O3 + Rh2O3 ⟶ 2 LaRhO3,−50
Ce,Ce2O3 + Rh2O3 ⟶ 2 CeRhO3,−54
Pr,Pr2O3 + Rh2O3 ⟶ 2 PrRhO3,−51
Nd,Nd2O3 + Rh2O3 ⟶ 2 NdRhO3,−51
Sm,Sm2O3 + Rh2O3 ⟶ 2 SmRhO3,−47
Eu,Eu2O3 + Rh2O3 ⟶ 2 EuRhO3,−33
Tb,Tb2O3 + Rh2O3 ⟶ 2 TbRhO3,−43
Dy,Dy2O3 + Rh2O3 ⟶ 2 DyRhO3,−42
Ho,Ho2O3 + Rh2O3 ⟶ 2 HoRhO3,−38
Er,Er2O3 + Rh2O3 ⟶ 2 ErRhO3,−36
Tm,Tm2O3 + Rh2O3 ⟶ 2 TmRhO3,−31
Lu,Lu2O3 + Rh2O3 ⟶ 2 LuRhO3,−20